Relaxed crystal structures (calculated, ±1.2 kcal/mol per atom)

### K4MgZn4H16Br12O8
Space group P1 (No. 1), 45 atoms in the conventional cell
Cell: a = 6.513 Å, b = 9.979 Å, c = 13.007 Å, α = 93.50 °, β = 90.21 °, γ = 97.97 °
K ×1 at 0.3214 0.9886 0.1341; neighbours 2 O at 2.74–3.04 Å, 6 Br at 3.38–4.17 Å
K ×1 at 0.2509 0.5071 0.6573; neighbours 1 O at 2.89 Å, 7 Br at 3.20–3.65 Å
K ×1 at 0.7833 0.0439 0.7994; neighbours 2 O at 2.68–2.81 Å, 7 Br at 3.31–3.90 Å
K ×1 at 0.7911 0.4913 0.3177; neighbours 2 O at 2.64–2.75 Å, 7 Br at 3.15–3.96 Å
Mg ×1 at 0.8015 0.7388 0.9933; neighbours 1 O at 2.17 Å, 3 Br at 2.56–2.66 Å
Zn ×1 at 0.4869 0.6295 0.0942; neighbours 1 O at 2.17 Å, 1 Br at 2.79 Å
Zn ×1 at 0.7573 0.7605 0.5646; neighbours 1 O at 2.07 Å, 3 Br at 2.37–2.39 Å
Zn ×1 at 0.2969 0.2859 0.9161; neighbours 1 O at 2.02 Å, 3 Br at 2.38–2.40 Å
Zn ×1 at 0.2609 0.2150 0.4282; neighbours 1 O at 2.03 Å, 3 Br at 2.37–2.40 Å
H ×1 at 0.9663 0.7848 0.7399; neighbours 1 O at 0.97 Å
H ×1 at 0.4818 0.7221 0.2852; neighbours 1 O at 0.98 Å
H ×1 at 0.0153 0.1750 0.2690; neighbours 1 O at 0.99 Å
H ×1 at 0.5546 0.3284 0.7615; neighbours 1 O at 0.99 Å
H ×1 at 0.1009 0.8711 0.6619; neighbours 1 O at 0.97 Å
H ×1 at 0.3809 0.5736 0.2929; neighbours 1 O at 0.97 Å
H ×1 at 0.9895 0.0424 0.3314; neighbours 1 O at 0.97 Å
H ×1 at 0.5546 0.4713 0.8245; neighbours 1 O at 0.97 Å
H ×1 at 0.1795 0.7469 0.8929; neighbours 1 O at 0.97 Å
H ×1 at 0.2770 0.8519 0.3551; neighbours 1 O at 0.97 Å
H ×1 at 0.8386 0.2473 0.1388; neighbours 1 O at 0.97 Å
H ×1 at 0.6988 0.2279 0.6154; neighbours 1 O at 0.97 Å
H ×1 at 0.0358 0.6126 0.8753; neighbours 1 O at 0.98 Å
H ×1 at 0.4937 0.9340 0.3608; neighbours 1 O at 0.97 Å
H ×1 at 0.0544 0.3285 0.1540; neighbours 1 O at 0.97 Å
H ×1 at 0.4841 0.1604 0.6465; neighbours 1 O at 0.97 Å
Br ×1 at 0.7560 0.5244 0.5868; neighbours 1 Zn at 2.39 Å, 3 K at 3.38–3.51 Å
Br ×1 at 0.8258 0.9916 0.0465; neighbours 1 Mg at 2.56 Å, 3 K at 3.31–3.48 Å
Br ×1 at 0.2218 0.4485 0.4126; neighbours 1 Zn at 2.40 Å, 3 K at 3.15–3.89 Å
Br ×1 at 0.2960 0.0520 0.8669; neighbours 1 Zn at 2.38 Å, 3 K at 3.31–3.58 Å
Br ×1 at 0.4371 0.8468 0.5786; neighbours 1 Zn at 2.37 Å, 2 K at 3.65–3.90 Å
Br ×1 at 0.0749 0.6668 0.1247; neighbours 1 Mg at 2.66 Å, 1 Zn at 2.79 Å, 2 K at 3.38–3.53 Å
Br ×1 at 0.6108 0.1830 0.3998; neighbours 1 Zn at 2.37 Å, 2 K at 3.38–4.17 Å
Br ×1 at 0.9816 0.3743 0.8791; neighbours 1 Zn at 2.40 Å, 2 K at 3.47–3.61 Å
Br ×1 at 0.5569 0.7180 0.8274; neighbours 1 Mg at 2.66 Å, 2 K at 3.40–3.42 Å
Br ×1 at 0.9157 0.8208 0.4052; neighbours 1 Zn at 2.39 Å, 1 K at 3.40 Å
Br ×1 at 0.4133 0.3231 0.0922; neighbours 1 Zn at 2.40 Å, 2 K at 3.39–3.96 Å
Br ×1 at 0.1197 0.1625 0.5918; neighbours 1 Zn at 2.38 Å, 2 K at 3.48–3.63 Å
O ×1 at 0.4952 0.6283 0.2610; neighbours 2 H at 0.97 Å, 1 Zn at 2.17 Å, 1 K at 2.64 Å
O ×1 at 0.9592 0.8428 0.6829; neighbours 2 H at 0.97 Å, 1 Zn at 2.07 Å, 1 K at 2.81 Å
O ×1 at 0.4754 0.3826 0.8087; neighbours 2 H at 0.97–0.99 Å, 1 Zn at 2.02 Å, 1 K at 2.89 Å
O ×1 at 0.0903 0.1153 0.3087; neighbours 2 H at 0.97–0.99 Å, 1 Zn at 2.03 Å, 1 K at 3.04 Å
O ×1 at 0.3998 0.8754 0.3144; neighbours 2 H at 0.97 Å, 1 K at 2.74 Å
O ×1 at 0.0353 0.7107 0.8782; neighbours 2 H at 0.97 Å, 1 Mg at 2.17 Å
O ×1 at 0.6161 0.2045 0.6749; neighbours 2 H at 0.97 Å, 1 K at 2.68 Å
O ×1 at 0.9325 0.2929 0.1915; neighbours 2 H at 0.97 Å, 1 K at 2.75 Å
Volume 835.6 Å³ per formula unit, formation energy -1304 kcal/mol

### NiSbS
Space group P2_13 (No. 198), 12 atoms in the conventional cell
Cell: a = 5.909 Å
Ni ×4 at 0.0177 0.9823 0.4823; neighbours 3 S at 2.37 Å, 3 Sb at 2.55 Å
Sb ×4 at 0.1266 0.3734 0.6266; neighbours 1 S at 2.52 Å, 3 Ni at 2.55 Å
S ×4 at 0.8806 0.6194 0.3806; neighbours 3 Ni at 2.37 Å, 1 Sb at 2.52 Å
Volume 51.6 Å³ per formula unit, formation energy -30 kcal/mol

### VP
Space group P6_3/mmc (No. 194), 4 atoms in the conventional cell
Cell: a = 3.139 Å, c = 6.240 Å
V ×2 at 0.0000 0.0000 0.0000; neighbours 6 P at 2.39 Å, 8 V at 3.12–3.14 Å
P ×2 at 0.3333 0.6667 0.2500; neighbours 6 V at 2.39 Å
Volume 26.6 Å³ per formula unit, formation energy -39 kcal/mol

---

Mixtures of solids and their lowest-energy products at 0 K

ZnBr2 + Ca ⟶ Zn + CaBr2
Formation energies (kJ/mol): ZnBr2 -320.4; Ca 0.0; Zn 0.0; CaBr2 -671.8.
ΔE = 1×(0.0) + 1×(-671.8) − 1×(-320.4) − 1×(0.0) ≈ -351 ± 8 kJ/mol

EuN + DyN: no products of lower energy found

AsBr3 + SmBr3: no products of lower energy found

MgO + BeO: no products of lower energy found

SnS + 2 K ⟶ Sn + K2S
Formation energies (kJ/mol): SnS -102.42; K 0.00; Sn 0.00; K2S -362.88.
ΔE = 1×(0.00) + 1×(-362.88) − 1×(-102.42) − 2×(0.00) ≈ -260 ± 13 kJ/mol

NiBr2 + NdBr3: no products of lower energy found

Li2Se + PbSe: no products of lower energy found

MnBr2 + Ba ⟶ Mn + BaBr2
Formation energies (kJ/mol): MnBr2 -383; Ba 0; Mn 0; BaBr2 -747.
ΔE = 1×(0) + 1×(-747) − 1×(-383) − 1×(0) = -364 ± 8 kJ/mol

CuO + CrO3 ⟶ CuCrO4
Formation energies (kJ/mol): CuO -155; CrO3 -587; CuCrO4 -793.
ΔE = 1×(-793) − 1×(-155) − 1×(-587) = -51 ± 10 kJ/mol

XeF2 + Pb ⟶ Xe + PbF2
Formation energies (kJ/mol): XeF2 -152; Pb 0; Xe 0; PbF2 -672.
ΔE = 1×(0) + 1×(-672) − 1×(-152) − 1×(0) = -520 ± 8 kJ/mol

---

Numbers of Br neighbours of Zr, 30 sites with Br alone

| neighbours | share |
| --- | --- |
| 6 | 50% |
| 5 | 33% |
| 3 | 10% |
| 2 | 3% |
| 4 | 3% |

---

Mixtures of solids and their lowest-energy products at 0 K

ZrBr4 + ThBr4: no products of lower energy found
RuS2 + Li2S: no products of lower energy found
3 ZnF2 + 2 Ce -> 3 Zn + 2 CeF3   -11.43 ± 0.2 eV

---

ZrBr4 + YBr3: no products of lower energy found

36 PdTe + 15 Cr → 5 Cr3Te4 + 4 Pd9Te4
Formation energies (eV): PdTe -0.7773; Cr 0.0000; Cr3Te4 -2.3887; Pd9Te4 -4.8301.
ΔE = 5×(-2.3887) + 4×(-4.8301) − 36×(-0.7773) − 15×(0.0000) ≈ -3.28 ± 1.5 eV

PBr5 + NaBr: no products of lower energy found

---

ZrBr4 + WBr4: no products of lower energy found

Sm2Se3 + ThSe2: no products of lower energy found

OsTe2 + 2 Hg -> Os + 2 HgTe
Formation energies (eV): OsTe2 -0.513; Hg 0.000; Os 0.000; HgTe -0.406.
ΔE = 1×(0.000) + 2×(-0.406) − 1×(-0.513) − 2×(0.000) ≈ -0.30 ± 0.19 eV

PbSe + 2 Na -> Pb + Na2Se
Formation energies (eV): PbSe -1.01; Na 0.00; Pb 0.00; Na2Se -3.80.
ΔE = 1×(0.00) + 1×(-3.80) − 1×(-1.01) − 2×(0.00) = -2.79 ± 0.15 eV